Polymorphs of ZrSO (computed, ±7 meV/atom)

A) P4/nmm, 40.4 Å³ per formula unit, relative energy 0 meV/atom
   Zr: 4 O at 2.18 Å, 5 S at 2.74–2.76 Å
   S: 5 Zr at 2.74–2.76 Å
   O: 4 Zr at 2.18 Å
B) P2_13, 45.8 Å³ per formula unit, relative energy 8 meV/atom
   Zr: 3 O at 2.08 Å, 4 S at 2.59–2.71 Å
   S: 4 Zr at 2.59–2.71 Å
   O: 3 Zr at 2.08 Å